# Crystal structure (computed, from a machine-learned potential, ±0.03 eV per atom)

### LiEu2IrO6
Space group P2_1/c (No. 14), 20 atoms in the conventional cell
Cell: a = 5.324 Å, b = 5.727 Å, c = 9.176 Å, β = 124.73 °
Li ×2; neighbours 6 O at 2.01–2.13 Å
Eu ×4; neighbours 9 O at 2.29–3.19 Å
Ir ×2; neighbours 6 O at 1.95–1.98 Å
O ×4; neighbours 1 Ir at 1.97 Å, 1 Li at 2.13 Å, 3 Eu at 2.34–2.66 Å
O ×4; neighbours 1 Ir at 1.95 Å, 1 Li at 2.01 Å, 3 Eu at 2.29–3.19 Å
O ×4; neighbours 1 Ir at 1.98 Å, 1 Li at 2.12 Å, 3 Eu at 2.31–2.59 Å
Volume 115.0 Å³ per formula unit, formation energy -23.82 eV per formula unit


# Crystal structures (±0.05 eV per atom)

### BaTi4SnO12
Space group P1 (No. 1), 18 atoms in the conventional cell
Cell: a = 5.529 Å, b = 6.204 Å, c = 7.123 Å, α = 95.45 °, β = 90.03 °, γ = 98.56 °
Ba ×1 at 0.5945 0.5710 0.0154
Ti ×1 at 0.0780 0.4516 0.2571
Ti ×1 at 0.0728 0.3735 0.7296
Ti ×1 at 0.5364 0.0635 0.2588
Ti ×1 at 0.4416 0.9822 0.7603
Sn ×1 at 0.9102 0.8440 0.5656
O ×1 at 0.2523 0.7727 0.2615
O ×1 at 0.1347 0.8641 0.7926
O ×1 at 0.7636 0.3103 0.2600
O ×1 at 0.8257 0.1485 0.6712
O ×1 at 0.7453 0.8715 0.3217
O ×1 at 0.5957 0.7411 0.6901
O ×1 at 0.2960 0.2831 0.2542
O ×1 at 0.3549 0.2692 0.7160
O ×1 at 0.0296 0.5436 0.5252
O ×1 at 0.0580 0.4769 0.9799
O ×1 at 0.2706 0.9277 0.4349
O ×1 at 0.5399 0.0057 0.0058
Volume 240.5 Å³ per formula unit, formation energy -48.64 eV per formula unit

### Rh11Te16
Space group P-1 (No. 2), 27 atoms in the conventional cell
Cell: a = 7.101 Å, b = 8.899 Å, c = 10.309 Å, α = 75.92 °, β = 85.71 °, γ = 72.61 °
Te ×2 at 0.8878 0.9251 0.9334
Te ×2 at 0.6373 0.2940 0.0603
Te ×2 at 0.2238 0.4201 0.6591
Te ×2 at 0.7426 0.2780 0.6880
Te ×2 at 0.9090 0.6086 0.8591
Te ×2 at 0.3566 0.0724 0.7302
Te ×2 at 0.4645 0.7050 0.5997
Te ×2 at 0.8773 0.8639 0.5576
Rh ×2 at 0.2719 0.4424 0.9096
Rh ×2 at 0.8525 0.5494 0.5982
Rh ×1 at 0.5000 0.0000 0.5000
Rh ×2 at 0.5468 0.1356 0.9069
Rh ×2 at 0.9737 0.9813 0.3073
Rh ×2 at 0.6294 0.4996 0.8295
Volume 603.0 Å³ per formula unit, formation energy -4.88 eV per formula unit

### Zr2AuHg
Space group Cmmm (No. 65), 8 atoms in the conventional cell
Cell: a = 6.104 Å, b = 8.196 Å, c = 3.165 Å
Zr ×4 at 0.2500 0.7500 0.0000
Hg ×2 at 0.5000 0.0000 0.5000
Au ×2 at 0.0000 0.0000 0.5000
Volume 79.2 Å³ per formula unit, formation energy -1.63 eV per formula unit

### Ce3Al
Space group P6_3/mmc (No. 194), 8 atoms in the conventional cell
Cell: a = 6.871 Å, c = 5.334 Å
Ce ×6 at 0.8208 0.6417 0.2500
Al ×2 at 0.3333 0.6667 0.2500
Volume 109.0 Å³ per formula unit, formation energy -0.94 eV per formula unit